# Crystal structures (computed, ±1.2 kcal/mol per atom)

Mg2Nd
Space group Fd-3m (No. 227), 24 atoms in the conventional cell, origin choice 2
Cell: a = 8.611 Å
Nd ×8 at 0.3750 0.3750 0.8750; neighbours 12 Mg at 3.57 Å, 4 Nd at 3.73 Å
Mg ×16 at 0.5000 0.5000 0.5000; neighbours 6 Mg at 3.04 Å, 6 Nd at 3.57 Å
Volume 79.8 Å³ per formula unit, formation energy -8 kcal/mol
Same arrangement of atoms: EuPd2, ZrNi2, GdRu2, NbNi2

---

MgNd
Space group Pm-3m (No. 221), 2 atoms in the conventional cell
Cell: a = 3.851 Å
Nd ×1 at 0.5000 0.5000 0.5000; neighbours 8 Mg at 3.34 Å, 6 Nd at 3.85 Å
Mg ×1 at 0.0000 0.0000 0.0000; neighbours 8 Nd at 3.34 Å
Volume 57.1 Å³ per formula unit, formation energy -6 kcal/mol
Same arrangement of atoms: PuBi, NdAs, ErIn, HoCu

---

Mg2NdNi9
Space group R-3m (No. 166), 36 atoms in the conventional cell
Cell: a = 4.858 Å, c = 23.607 Å
Nd ×3 at 0.6667 0.3333 0.3333; neighbours 18 Ni at 2.80–3.15 Å, 2 Mg at 3.41 Å, 6 Nd at 4.86 Å
Mg ×6 at 0.3333 0.6667 0.5223; neighbours 12 Ni at 2.80–2.85 Å, 3 Mg at 3.00 Å, 1 Nd at 3.41 Å
Ni ×18 at 0.8319 0.1681 0.5815; neighbours 7 Ni at 2.39–2.45 Å, 3 Mg at 2.80–2.82 Å, 2 Nd at 3.15 Å
Ni ×6 at 0.0000 0.0000 0.6665; neighbours 9 Ni at 2.45–2.80 Å, 3 Nd at 2.80 Å
Ni ×3 at 0.0000 0.0000 0.5000; neighbours 6 Ni at 2.39 Å, 6 Mg at 2.85 Å
Volume 160.8 Å³ per formula unit, formation energy -65 kcal/mol
Same arrangement of atoms: Mg2LaNi9, Mg2GdNi9, Mg2SmNi9, Mg2PrNi9

---

Mg4Nd23Ni7
Space group P6_3mc (No. 186), 68 atoms in the conventional cell
Cell: a = 9.822 Å, c = 22.183 Å
Nd ×6 at 0.2076 0.4152 0.7203; neighbours 3 Ni at 2.84–3.65 Å, 2 Mg at 3.59–3.61 Å, 10 Nd at 3.63–3.77 Å
Nd ×6 at 0.7924 0.5847 0.9482; neighbours 2 Ni at 2.78–2.85 Å, 2 Mg at 3.60 Å, 10 Nd at 3.69–3.72 Å
Nd ×6 at 0.2114 0.4228 0.9921; neighbours 1 Mg at 3.38 Å, 11 Nd at 3.45–3.92 Å, 2 Ni at 3.55 Å
Nd ×6 at 0.8717 0.7434 0.6342; neighbours 4 Ni at 2.80–3.52 Å, 1 Mg at 3.37 Å, 10 Nd at 3.45–3.78 Å
Nd ×6 at 0.4571 0.9142 0.8570; neighbours 2 Mg at 3.36 Å, 2 Ni at 3.46–3.57 Å, 10 Nd at 3.53–3.71 Å
Nd ×2 at 0.0000 0.0000 0.9979; neighbours 3 Ni at 2.83 Å, 3 Mg at 3.49 Å, 9 Nd at 3.60–3.73 Å
Nd ×6 at 0.4599 0.9198 0.5852; neighbours 3 Ni at 2.89–2.94 Å, 11 Nd at 3.67–3.74 Å
Nd ×6 at 0.7951 0.5902 0.7819; neighbours 3 Ni at 2.83 Å, 3 Mg at 3.52–3.56 Å, 9 Nd at 3.53–3.79 Å
Nd ×2 at 0.6667 0.3333 0.6422; neighbours 3 Ni at 2.88 Å, 12 Nd at 3.49–3.92 Å
Mg ×2 at 0.0000 0.0000 0.7503; neighbours 3 Mg at 3.08 Å, 9 Nd at 3.37–3.59 Å
Mg ×6 at 0.1058 0.2115 0.8630; neighbours 3 Mg at 3.08–3.12 Å, 9 Nd at 3.36–3.61 Å
Ni ×6 at 0.5217 0.0434 0.7092; neighbours 9 Nd at 2.84–3.52 Å
Ni ×2 at 0.6667 0.3333 0.8632; neighbours 9 Nd at 2.83–3.57 Å
Ni ×6 at 0.1432 0.2864 0.5632; neighbours 9 Nd at 2.78–3.65 Å
Volume 926.7 Å³ per formula unit, formation energy -147 kcal/mol
Same arrangement of atoms: Nd23Pt7Cd4, Mg4La23Pt7, Tb23Rh7Cd4, La23Ni7Cd4